# BaMg14SiO16 polymorphs (calculated, ±5 kcal/mol)

A) P1, 370.1 Å³ per formula unit, energy above the lowest 0.0 kcal/mol
   Ba: 8 O at 2.56–3.61 Å
   Mg: 4 to 6 O at 1.96–2.52 Å
   Si: 3 O at 1.62–1.76 Å
   O: 1 to 6 Mg at 1.96–2.52 Å, 0 to 2 Ba at 2.56–3.61 Å, 0 to 1 Si at 1.62–1.76 Å
B) P1, 351.3 Å³ per formula unit, energy above the lowest 14.5 kcal/mol
   Ba: 6 O at 2.44–3.59 Å
   Mg: 5 to 6 O at 1.94–2.46 Å
   Si: 4 O at 1.69–2.11 Å
   O: 3 to 6 Mg at 1.94–2.46 Å, 0 to 1 Si at 1.69–2.11 Å, 0 to 2 Ba at 2.44–3.59 Å

# Crystal structure (±0.03 eV per atom)

Li2BaSiO4
Space group P6_3cm (No. 185), 48 atoms in the conventional cell
Cell: a = 8.063 Å, c = 10.539 Å
Ba ×6 at 0.0000 0.5726 0.2277; neighbours 9 O at 2.62–3.22 Å
Li ×6 at 0.0000 0.7743 0.5794; neighbours 4 O at 1.86–2.15 Å
Li ×6 at 0.0000 0.2671 0.4413; neighbours 4 O at 1.91–2.18 Å
Si ×4 at 0.3333 0.6667 0.4818; neighbours 4 O at 1.63 Å
Si ×2 at 0.0000 0.0000 0.8121; neighbours 4 O at 1.63–1.67 Å
O ×6 at 0.0000 0.8069 0.7653; neighbours 1 Si at 1.63 Å, 2 Li at 1.95–1.98 Å, 3 Ba at 3.01–3.09 Å
O ×4 at 0.6667 0.3333 0.8274; neighbours 1 Si at 1.63 Å, 3 Ba at 2.62 Å
O ×12 at 0.2222 0.4461 0.5329; neighbours 1 Si at 1.63 Å, 2 Li at 1.86–1.91 Å, 2 Ba at 2.68–3.22 Å
O ×2 at 0.0000 0.0000 0.4707; neighbours 1 Si at 1.67 Å, 6 Li at 2.15–2.18 Å
Volume 98.9 Å³ per formula unit, formation energy -23.92 eV per formula unit

# Ba2Si3O8 polymorphs (±7 meV/atom)

1) P2_1/c, 201.0 Å³ per formula unit, energy above the lowest 0 meV/atom; a = 12.422 Å, b = 4.662 Å, c = 13.912 Å, β = 93.5 °
   Ba: 8 to 9 O at 2.64–3.55 Å
   Si: 4 O at 1.58–1.66 Å
   O: 1 to 2 Si at 1.58–1.66 Å, 1 to 3 Ba at 2.64–3.55 Å
2) P2_1, 200.7 Å³ per formula unit, energy above the lowest 0 meV/atom; a = 12.395 Å, b = 4.661 Å, c = 13.921 Å, β = 93.6 °
   Ba: 8 to 9 O at 2.65–3.57 Å
   Si: 4 O at 1.58–1.67 Å
   O: 1 to 2 Si at 1.58–1.67 Å, 1 to 3 Ba at 2.65–3.57 Å

# BaMg6V polymorphs (±5 kJ/mol)

1) P4/mmm, 200.8 Å³ per formula unit, energy above the lowest 23.9 kJ/mol
   Ba: 2 Ba at 3.52 Å, 12 Mg at 3.55–3.78 Å
   Mg: 8 to 10 Mg at 3.19–3.52 Å, 2 Ba at 3.55–3.78 Å, 0 to 2 V at 2.86 Å
   V: 8 Mg at 2.86 Å, 2 V at 3.52 Å
2) P2/m, 213.9 Å³ per formula unit, energy above the lowest 0.0 kJ/mol
   Ba: 15 Mg at 3.51–4.13 Å, 2 V at 4.46 Å, 3 Ba at 4.95–5.08 Å
   Mg: 6 to 8 Mg at 2.82–3.50 Å, 1 to 2 V at 2.86–3.43 Å, 1 to 4 Ba at 3.51–4.13 Å
   V: 11 Mg at 2.86–3.43 Å, 2 Ba at 4.46 Å

# Crystal structure (±0.03 eV per atom)

### Ba10V10O29
Space group P1 (No. 1), 98 atoms in the conventional cell
Cell: a = 9.817 Å, b = 11.438 Å, c = 12.783 Å, α = 116.41 °, β = 90.39 °, γ = 90.22 °
Ba: neighbours 11 to 12 O at 2.68–3.12 Å
V: neighbours 5 to 6 O at 1.79–2.24 Å, 0 to 2 V at 2.35–2.56 Å
O: neighbours 2 V at 1.79–2.24 Å, 4 Ba at 2.68–3.12 Å
Volume 642.8 Å³ per formula unit, formation energy -143.08 eV per formula unit

# BaVS3 polymorphs (±3 kJ/mol)

1) Cc, 108.5 Å³ per formula unit, energy above the lowest 0.0 kJ/mol
   Ba: 12 S at 3.27–3.51 Å
   V: 6 S at 2.15–2.77 Å
   S: 2 V at 2.15–2.77 Å, 4 Ba at 3.33–3.41 Å
   S: 2 V at 2.35–2.39 Å, 4 Ba at 3.27–3.51 Å
   S: 2 V at 2.35–2.39 Å, 4 Ba at 3.27–3.48 Å

2) Cmc2_1, 108.5 Å³ per formula unit, energy above the lowest 0.0 kJ/mol
   Ba: 12 S at 3.27–3.50 Å
   V: 6 S at 2.15–2.77 Å
   S: 2 V at 2.36–2.39 Å, 4 Ba at 3.27–3.50 Å
   S: 2 V at 2.15–2.77 Å, 4 Ba at 3.33–3.41 Å